Relaxed crystal structures (computed, from a machine-learned potential, ±0.05 eV/atom)

AlSbO3
Space group P2_12_12_1 (No. 19), 20 atoms in the conventional cell
Cell: a = 4.987 Å, b = 5.380 Å, c = 11.430 Å
Al ×4 at 0.2554 0.9193 0.9905; neighbours 4 O at 1.70–1.79 Å
Sb ×4 at 0.7448 0.0630 0.8150; neighbours 3 O at 1.89–2.08 Å
O ×4 at 0.8926 0.4697 0.6458; neighbours 1 Al at 1.74 Å, 1 Sb at 1.93 Å
O ×4 at 0.7240 0.3566 0.9049; neighbours 1 Al at 1.70 Å, 1 Sb at 1.89 Å
O ×4 at 0.9031 0.1462 0.4534; neighbours 2 Al at 1.79 Å, 1 Sb at 2.08 Å
Volume 76.7 Å³ per formula unit, formation energy -2.378 eV/atom

---

Mg149Rh
Space group P-6m2 (No. 187), 150 atoms in the conventional cell
Cell: a = 15.859 Å, c = 15.500 Å
Mg ×6 at 0.9358 0.6672 0.0000; neighbours 12 Mg at 3.15–3.31 Å
Mg ×6 at 0.1451 0.6687 0.0000; neighbours 11 Mg at 2.95–3.31 Å, 1 Rh at 3.00 Å
Mg ×3 at 0.7313 0.8657 0.0000; neighbours 12 Mg at 3.14–3.21 Å
Mg ×3 at 0.9332 0.8665 0.0000; neighbours 12 Mg at 3.16–3.20 Å
Mg ×3 at 0.5315 0.0630 0.0000; neighbours 12 Mg at 3.14–3.24 Å
Mg ×3 at 0.7336 0.2664 0.0000; neighbours 12 Mg at 3.15–3.22 Å
Mg ×6 at 0.3965 0.7929 0.1571; neighbours 1 Rh at 2.99 Å, 11 Mg at 3.00–3.28 Å
Mg ×12 at 0.3992 0.9973 0.1653; neighbours 12 Mg at 3.14–3.22 Å
Mg ×6 at 0.8001 0.1999 0.1658; neighbours 12 Mg at 3.15–3.21 Å
Mg ×6 at 0.5996 0.1993 0.1660; neighbours 12 Mg at 3.16–3.19 Å
Mg ×12 at 0.9999 0.8004 0.1667; neighbours 12 Mg at 3.15–3.19 Å
Mg ×2 at 0.0000 0.0000 0.1669; neighbours 12 Mg at 3.16 Å
Mg ×6 at 0.6022 0.8011 0.1672; neighbours 12 Mg at 3.14–3.20 Å
Mg ×2 at 0.3333 0.6667 0.3313; neighbours 12 Mg at 3.15–3.21 Å
Mg ×12 at 0.3337 0.8658 0.3312; neighbours 12 Mg at 3.14–3.28 Å
Mg ×12 at 0.9337 0.6665 0.3327; neighbours 12 Mg at 3.16–3.19 Å
Mg ×6 at 0.5333 0.0665 0.3327; neighbours 12 Mg at 3.16–3.18 Å
Mg ×6 at 0.5335 0.2667 0.3330; neighbours 12 Mg at 3.17 Å
Mg ×6 at 0.9333 0.8665 0.3336; neighbours 12 Mg at 3.16 Å
Mg ×6 at 0.7334 0.8667 0.3336; neighbours 12 Mg at 3.15–3.19 Å
Mg ×3 at 0.3999 0.7999 0.5000; neighbours 12 Mg at 3.17–3.19 Å
Mg ×3 at 0.5995 0.7997 0.5000; neighbours 12 Mg at 3.17–3.19 Å
Mg ×6 at 0.7998 0.7998 0.5000; neighbours 12 Mg at 3.16 Å
Mg ×6 at 0.3998 0.9995 0.5000; neighbours 12 Mg at 3.17–3.20 Å
Mg ×1 at 0.0000 0.0000 0.5000; neighbours 12 Mg at 3.16 Å
Mg ×3 at 0.5999 0.1998 0.5000; neighbours 12 Mg at 3.17 Å
Mg ×3 at 0.8000 0.2000 0.5000; neighbours 12 Mg at 3.17 Å
Rh ×1 at 0.3333 0.6667 0.0000; neighbours 12 Mg at 2.99 Å
Volume 3375.9 Å³ per formula unit, formation energy -0.005 eV/atom

---

LiMnPO4
Space group Pnma (No. 62), 28 atoms in the conventional cell
Cell: a = 9.987 Å, b = 6.343 Å, c = 4.768 Å
Li ×4 at 0.2148 0.7500 0.9970; neighbours 6 O at 1.97–2.28 Å
Mn ×4 at 0.0000 0.5000 0.5000; neighbours 6 O at 2.16–2.22 Å
P ×4 at 0.0993 0.2500 0.9243; neighbours 4 O at 1.53–1.57 Å
O ×4 at 0.0453 0.7500 0.2078; neighbours 1 P at 1.57 Å, 1 Li at 1.97 Å, 2 Mn at 2.16 Å
O ×4 at 0.0910 0.2500 0.2468; neighbours 1 P at 1.54 Å, 2 Mn at 2.19 Å, 1 Li at 2.28 Å
O ×8 at 0.1653 0.0515 0.8050; neighbours 1 P at 1.53 Å, 2 Li at 2.18–2.28 Å, 1 Mn at 2.22 Å
Volume 75.5 Å³ per formula unit, formation energy -2.517 eV/atom

---

LiSc4Fe4O12
Space group Pm (No. 6), 21 atoms in the conventional cell
Cell: a = 5.061 Å, b = 8.918 Å, c = 5.179 Å, β = 90.97 °
Li ×1 at 0.0093 0.5000 0.1325; neighbours 3 O at 1.86–1.89 Å
Sc ×2 at 0.0093 0.1941 0.9808; neighbours 6 O at 2.03–2.21 Å
Sc ×2 at 0.4816 0.3015 0.4911; neighbours 6 O at 2.02–2.27 Å
Fe ×1 at 0.4985 0.5000 0.9984; neighbours 6 O at 1.97–2.07 Å
Fe ×1 at 0.5594 0.0000 0.1121; neighbours 4 O at 1.85–1.90 Å
Fe ×1 at 0.9452 0.5000 0.6155; neighbours 4 O at 1.86–2.03 Å
Fe ×1 at 0.0050 0.0000 0.5038; neighbours 6 O at 1.94–2.17 Å
O ×2 at 0.7421 0.6542 0.8229; neighbours 2 Fe at 2.03–2.07 Å, 2 Sc at 2.07–2.18 Å
O ×1 at 0.7848 0.0000 0.8258; neighbours 2 Fe at 1.89–2.02 Å, 2 Sc at 2.21 Å
O ×2 at 0.2111 0.1646 0.6489; neighbours 1 Fe at 1.94 Å, 2 Sc at 2.02 Å
O ×1 at 0.3100 0.5000 0.6625; neighbours 2 Fe at 1.86–1.97 Å, 2 Sc at 2.17 Å
O ×2 at 0.7408 0.1528 0.3009; neighbours 2 Fe at 1.90–2.17 Å, 2 Sc at 2.12–2.19 Å
O ×1 at 0.7025 0.5000 0.3259; neighbours 1 Li at 1.86 Å, 2 Fe at 1.92–1.97 Å, 2 Sc at 2.27 Å
O ×2 at 0.2588 0.6569 0.1549; neighbours 1 Li at 1.89 Å, 1 Fe at 2.03 Å, 2 Sc at 2.03–2.09 Å
O ×1 at 0.1981 0.0000 0.1620; neighbours 2 Fe at 1.85–2.04 Å, 2 Sc at 2.18 Å
Volume 233.7 Å³ per formula unit, formation energy -2.729 eV/atom